## Crystal structures (calculated, ±0.05 eV/atom)

### CaPtPb
Space group Pnma (No. 62), 12 atoms in the conventional cell
Cell: a = 7.226 Å, b = 4.638 Å, c = 8.141 Å
Ca ×4 at 0.4860 0.2500 0.3052
Pt ×4 at 0.7203 0.2500 0.9013
Pb ×4 at 0.8225 0.2500 0.5778
Volume 68.2 Å³ per formula unit, formation energy -0.708 eV/atom

### BaNb8O14
Space group Pbam (No. 55), 46 atoms in the conventional cell
Cell: a = 9.300 Å, b = 10.237 Å, c = 5.930 Å
Ba ×2 at 0.5000 0.0000 0.5000
Nb ×4 at 0.3822 0.1641 0.0000
Nb ×4 at 0.3800 0.6642 0.5000
Nb ×8 at 0.6243 0.5766 0.7315
O ×8 at 0.5058 0.7533 0.7483
O ×8 at 0.7426 0.9133 0.2498
O ×2 at 0.5000 0.0000 0.0000
O ×4 at 0.2333 0.8197 0.0000
O ×4 at 0.2425 0.3439 0.5000
O ×2 at 0.0000 0.0000 0.0000
Volume 282.3 Å³ per formula unit, formation energy -2.754 eV/atom